Crystal structures (computed, from a machine-learned potential, ±5 kJ/mol per atom)

### Ba2GdGaSe5
Space group P-1 (No. 2), 18 atoms in the conventional cell
Cell: a = 7.281 Å, b = 8.676 Å, c = 9.389 Å, α = 103.60 °, β = 103.15 °, γ = 107.49 °
Ba ×2 at 0.6350 0.9790 0.2917; neighbours 8 Se at 3.22–3.62 Å
Ba ×2 at 0.3415 0.5104 0.7064; neighbours 8 Se at 3.24–3.54 Å
Gd ×2 at 0.9978 0.7311 0.9979; neighbours 6 Se at 2.82–3.02 Å
Ga ×2 at 0.8046 0.8710 0.6859; neighbours 4 Se at 2.35–2.48 Å
Se ×2 at 0.9876 0.6822 0.6811; neighbours 1 Ga at 2.40 Å, 1 Gd at 2.88 Å, 3 Ba at 3.28–3.54 Å
Se ×2 at 0.9836 0.1521 0.6841; neighbours 1 Ga at 2.40 Å, 1 Gd at 2.88 Å, 3 Ba at 3.29–3.62 Å
Se ×2 at 0.7095 0.9078 0.9259; neighbours 1 Ga at 2.48 Å, 2 Gd at 3.00–3.02 Å, 3 Ba at 3.39–3.54 Å
Se ×2 at 0.7001 0.4092 0.9440; neighbours 2 Gd at 2.82 Å, 3 Ba at 3.29–3.49 Å
Se ×2 at 0.4866 0.7399 0.4910; neighbours 1 Ga at 2.35 Å, 4 Ba at 3.22–3.28 Å
Volume 260.3 Å³ per formula unit, formation energy −1678 kJ/mol

### Ba4Ga3Ge20
Space group Pm-3n (No. 223), 54 atoms in the conventional cell
Cell: a = 10.804 Å
Ba ×6 at 0.7500 0.5000 0.0000; neighbours 20 Ge at 3.64–4.16 Å, 4 Ga at 3.82 Å
Ba ×2 at 0.5000 0.5000 0.5000; neighbours 20 Ge at 3.45–3.57 Å
Ga ×6 at 0.7500 0.0000 0.5000; neighbours 4 Ge at 2.51 Å, 4 Ba at 3.82 Å
Ge ×24 at 0.5000 0.6192 0.8082; neighbours 3 Ge at 2.50–2.58 Å, 1 Ga at 2.51 Å, 4 Ba at 3.57–4.16 Å
Ge ×16 at 0.6846 0.6846 0.6846; neighbours 4 Ge at 2.45–2.50 Å, 4 Ba at 3.45–4.01 Å
Volume 630.5 Å³ per formula unit, formation energy −682 kJ/mol

### BaGaGe
Space group P-6m2 (No. 187), 3 atoms in the conventional cell
Cell: a = 4.310 Å, c = 5.044 Å
Ba ×1 at 0.3333 0.6667 0.0000; neighbours 6 Ga at 3.54 Å, 6 Ge at 3.54 Å, 8 Ba at 4.31–5.04 Å
Ga ×1 at 0.6667 0.3333 0.5000; neighbours 3 Ge at 2.49 Å, 6 Ba at 3.54 Å
Ge ×1 at 0.0000 0.0000 0.5000; neighbours 3 Ga at 2.49 Å, 6 Ba at 3.54 Å
Volume 81.1 Å³ per formula unit, formation energy −178 kJ/mol
Same arrangement of atoms: BaCuGe, SrNiSi, BaBeSi, BaBeGa

### Ba2GaGeN
Space group P2_1/m (No. 11), 10 atoms in the conventional cell
Cell: a = 7.217 Å, b = 4.197 Å, c = 9.261 Å, β = 108.83 °
Ba ×2 at 0.8116 0.7500 0.6182; neighbours 2 N at 2.85 Å, 4 Ge at 3.51–3.74 Å
Ba ×2 at 0.7958 0.7500 0.0382; neighbours 3 N at 2.67–2.90 Å, 3 Ge at 3.55–3.73 Å
Ga ×2 at 0.5393 0.2500 0.7535; neighbours 1 N at 1.90 Å, 2 Ge at 2.51 Å
Ge ×2 at 0.6614 0.2500 0.2975; neighbours 2 Ga at 2.51 Å, 7 Ba at 3.51–3.74 Å
N ×2 at 0.8167 0.2500 0.8278; neighbours 1 Ga at 1.90 Å, 5 Ba at 2.67–2.90 Å
Volume 132.7 Å³ per formula unit, formation energy −341 kJ/mol

---

Crystal structure (±0.7 kcal/mol per atom)

BaGa2Ge2O8
Space group P2_1/c (No. 14), 52 atoms in the conventional cell
Cell: a = 8.746 Å, b = 9.901 Å, c = 9.327 Å, β = 90.36 °
Ba ×4 at 0.2504 0.5877 0.8909
Ga ×4 at 0.5708 0.8078 0.0603
Ga ×4 at 0.9332 0.0792 0.2294
Ge ×4 at 0.9389 0.8035 0.0639
Ge ×4 at 0.5629 0.0828 0.2363
O ×4 at 0.0084 0.9099 0.1996
O ×4 at 0.4932 0.9227 0.1965
O ×4 at 0.9403 0.6359 0.1233
O ×4 at 0.5586 0.6329 0.1248
O ×4 at 0.0703 0.8087 0.9242
O ×4 at 0.4366 0.8082 0.9086
O ×4 at 0.7610 0.8571 0.0062
O ×4 at 0.7448 0.0857 0.3147
Volume 201.9 Å³ per formula unit, formation energy −715 kcal/mol